Relaxed crystal structures (calculated, machine-learned potential, ±1.2 kcal/mol per atom)

Pb3Mo15Se19
Space group P2_1/m (No. 11), 74 atoms in the conventional cell
Cell: a = 9.665 Å, b = 19.462 Å, c = 9.797 Å, β = 118.42 °
Mo ×2 at 0.9829 0.7500 0.6457; neighbours 4 Se at 2.55–2.58 Å, 6 Mo at 2.71 Å
Mo ×2 at 0.8342 0.7500 0.8225; neighbours 4 Se at 2.53–2.57 Å, 6 Mo at 2.68–2.76 Å
Mo ×2 at 0.6642 0.7500 0.5116; neighbours 4 Se at 2.56–2.67 Å, 6 Mo at 2.69–2.76 Å
Mo ×4 at 0.9911 0.6346 0.8052; neighbours 5 Se at 2.52–2.71 Å, 4 Mo at 2.63–2.76 Å
Mo ×4 at 0.6823 0.6344 0.6818; neighbours 5 Se at 2.52–2.69 Å, 4 Mo at 2.63–2.76 Å
Mo ×4 at 0.8177 0.6349 0.5012; neighbours 5 Se at 2.52–2.70 Å, 4 Mo at 2.63–2.72 Å
Mo ×4 at 0.3310 0.5569 0.8467; neighbours 5 Se at 2.48–2.71 Å, 4 Mo at 2.67–2.73 Å
Mo ×4 at 0.6505 0.5546 0.9807; neighbours 5 Se at 2.50–2.66 Å, 4 Mo at 2.63–2.72 Å
Mo ×4 at 0.5108 0.5589 0.1545; neighbours 5 Se at 2.57–2.71 Å, 4 Mo at 2.63–2.73 Å
Pb ×4 at 0.1225 0.6113 0.3140; neighbours 7 Se at 2.81–3.75 Å
Pb ×2 at 0.4548 0.7500 0.1703; neighbours 6 Se at 2.82–3.08 Å
Se ×2 at 0.1312 0.7500 0.9418; neighbours 4 Mo at 2.53–2.63 Å, 1 Pb at 2.85 Å
Se ×2 at 0.5319 0.7500 0.6840; neighbours 4 Mo at 2.56–2.68 Å
Se ×2 at 0.8174 0.7500 0.3488; neighbours 4 Mo at 2.57–2.69 Å, 1 Pb at 3.08 Å
Se ×4 at 0.4960 0.6597 0.9679; neighbours 3 Mo at 2.48–2.64 Å, 1 Pb at 2.82 Å
Se ×4 at 0.2076 0.5549 0.0334; neighbours 4 Mo at 2.57–2.71 Å, 1 Pb at 3.40 Å
Se ×4 at 0.4654 0.5472 0.6790; neighbours 4 Mo at 2.54–2.69 Å, 1 Pb at 3.75 Å
Se ×4 at 0.8217 0.5525 0.2815; neighbours 4 Mo at 2.55–2.70 Å, 1 Pb at 3.00 Å
Se ×4 at 0.1225 0.6411 0.6222; neighbours 4 Mo at 2.58–2.71 Å, 1 Pb at 3.07 Å
Se ×4 at 0.8641 0.6419 0.9841; neighbours 4 Mo at 2.57–2.66 Å, 1 Pb at 3.06 Å
Se ×4 at 0.5086 0.6335 0.3875; neighbours 4 Mo at 2.55–2.71 Å, 2 Pb at 2.98–3.47 Å
Se ×4 at 0.1705 0.0317 0.3389; neighbours 3 Mo at 2.52 Å, 1 Pb at 2.81 Å
Volume 810.4 Å³ per formula unit, formation energy -456 kcal/mol

Pd2CuAl
Space group Fm-3m (No. 225), 16 atoms in the conventional cell
Cell: a = 5.984 Å
Al ×4 at 0.0000 0.0000 0.0000; neighbours 8 Pd at 2.59 Å, 6 Cu at 2.99 Å
Cu ×4 at 0.0000 0.0000 0.5000; neighbours 8 Pd at 2.59 Å, 6 Al at 2.99 Å
Pd ×8 at 0.7500 0.7500 0.7500; neighbours 4 Al at 2.59 Å, 4 Cu at 2.59 Å, 6 Pd at 2.99 Å
Volume 53.6 Å³ per formula unit, formation energy -62 kcal/mol

Na2Nb4Si5SO24
Space group P1 (No. 1), 108 atoms in the conventional cell
Cell: a = 8.765 Å, b = 8.773 Å, c = 22.189 Å, α = 89.72 °, β = 89.82 °, γ = 60.19 °
Na: neighbours 6 O at 2.34–2.67 Å
Nb: neighbours 6 O at 1.83–2.28 Å
Si: neighbours 4 O at 1.59–1.66 Å
S: neighbours 4 O at 1.44–1.50 Å
O: neighbours 0 to 1 S at 1.44–1.50 Å, 1 Nb at 1.83–2.28 Å, 0 to 1 Si at 1.59–1.66 Å, 0 to 1 Na at 2.34–2.67 Å
Volume 493.5 Å³ per formula unit, formation energy -2301 kcal/mol

Cs3NiF7
Space group P4/mbm (No. 127), 22 atoms in the conventional cell
Cell: a = 8.201 Å, c = 6.121 Å
Cs ×4 at 0.6912 0.1912 0.5000; neighbours 10 F at 2.94–3.12 Å
Cs ×2 at 0.0000 0.0000 0.0000; neighbours 14 F at 3.06–3.57 Å
Ni ×2 at 0.5000 0.0000 0.0000; neighbours 6 F at 1.78 Å
F ×8 at 0.8920 0.3920 0.7939; neighbours 1 Ni at 1.78 Å, 5 Cs at 2.94–3.57 Å
F ×2 at 0.5000 0.5000 0.5000; neighbours 6 Cs at 2.98–3.06 Å
F ×4 at 0.3470 0.8470 0.0000; neighbours 1 Ni at 1.78 Å, 4 Cs at 3.09–3.11 Å
Volume 205.8 Å³ per formula unit, formation energy -623 kcal/mol

---

Relaxed crystal structures (±0.05 eV/atom)

K2YAuBr6
Space group Fm-3m (No. 225), 40 atoms in the conventional cell
Cell: a = 11.057 Å
K ×8 at 0.7500 0.7500 0.2500
Y ×4 at 0.0000 0.5000 0.0000
Au ×4 at 0.5000 0.5000 0.0000
Br ×24 at 0.7485 0.0000 0.0000
Volume 337.9 Å³ per formula unit, formation energy -1.549 eV/atom
Same arrangement of atoms: Cs2LiTaBr6, Cs2LiMoCl6, Rb2CuPrF6, Cs2HgBiBr6

---

Mg6VC
Space group Cm (No. 8), 32 atoms in the conventional cell
Cell: a = 11.923 Å, b = 3.287 Å, c = 16.342 Å, β = 102.16 °
Mg ×2 at 0.9358 0.5000 0.4550
Mg ×2 at 0.2130 0.5000 0.4421
Mg ×2 at 0.5733 0.5000 0.1334
Mg ×2 at 0.7654 0.0000 0.0755
Mg ×2 at 0.0405 0.0000 0.3215
Mg ×2 at 0.7629 0.0000 0.2631
Mg ×2 at 0.2164 0.5000 0.8887
Mg ×2 at 0.4374 0.0000 0.9866
Mg ×2 at 0.8873 0.0000 0.6145
Mg ×2 at 0.1263 0.0000 0.5777
Mg ×2 at 0.2826 0.0000 0.7485
Mg ×2 at 0.9919 0.0000 0.8321
V ×2 at 0.9157 0.5000 0.1909
V ×2 at 0.0718 0.5000 0.7079
C ×2 at 0.7603 0.5000 0.1665
C ×2 at 0.0064 0.5000 0.5959
Volume 156.5 Å³ per formula unit, formation energy 0.181 eV/atom